# Relaxed crystal structures (calculated, machine-learned potential, ±0.7 kcal/mol per atom)

### Li3Fe2C2P2O14
Space group P-1 (No. 2), 46 atoms in the conventional cell
Cell: a = 7.973 Å, b = 8.133 Å, c = 8.276 Å, α = 92.94 °, β = 94.50 °, γ = 103.91 °
Li ×2 at 0.9661 0.7126 0.1061; neighbours 4 O at 1.96–2.07 Å
Li ×2 at 0.4846 0.2012 0.1008; neighbours 4 O at 1.90–2.22 Å
Li ×2 at 0.1368 0.0826 0.2711; neighbours 5 O at 1.97–2.46 Å
Fe ×2 at 0.7267 0.9746 0.3258; neighbours 6 O at 1.90–2.11 Å
Fe ×2 at 0.2305 0.4770 0.3382; neighbours 6 O at 1.84–2.09 Å
P ×2 at 0.0031 0.7564 0.4171; neighbours 4 O at 1.53 Å
P ×2 at 0.5099 0.2518 0.4185; neighbours 4 O at 1.50–1.55 Å
C ×2 at 0.8110 0.0406 0.0491; neighbours 3 O at 1.25–1.30 Å
C ×2 at 0.3021 0.5416 0.0658; neighbours 3 O at 1.22–1.32 Å
O ×2 at 0.6685 0.9294 0.0719; neighbours 1 C at 1.30 Å, 1 Li at 1.90 Å, 1 Fe at 2.11 Å
O ×2 at 0.1670 0.4231 0.0887; neighbours 1 C at 1.30 Å, 1 Li at 1.98 Å, 1 Fe at 2.09 Å
O ×2 at 0.1466 0.9203 0.0894; neighbours 1 C at 1.25 Å, 2 Li at 1.96 Å
O ×2 at 0.9035 0.1084 0.1813; neighbours 1 C at 1.29 Å, 1 Li at 2.01 Å, 1 Fe at 2.06 Å
O ×2 at 0.6497 0.4073 0.0628; neighbours 1 C at 1.22 Å, 1 Li at 1.92 Å
O ×2 at 0.3865 0.6075 0.2067; neighbours 1 C at 1.32 Å, 1 Fe at 1.89 Å
O ×2 at 0.8585 0.7953 0.3041; neighbours 1 P at 1.53 Å, 1 Fe at 2.00 Å, 1 Li at 2.06 Å
O ×2 at 0.0753 0.6332 0.3135; neighbours 1 P at 1.53 Å, 1 Fe at 1.98 Å, 1 Li at 2.07 Å
O ×2 at 0.5945 0.1493 0.3043; neighbours 1 P at 1.53 Å, 1 Li at 1.95 Å, 1 Fe at 1.97 Å
O ×2 at 0.3566 0.2843 0.3088; neighbours 1 P at 1.55 Å, 1 Fe at 2.07 Å, 2 Li at 2.08–2.22 Å
O ×2 at 0.1412 0.9231 0.4658; neighbours 1 P at 1.54 Å, 1 Fe at 1.98 Å, 1 Li at 2.12 Å
O ×2 at 0.0629 0.3167 0.4263; neighbours 1 P at 1.53 Å, 1 Fe at 1.85 Å, 1 Li at 2.46 Å
O ×2 at 0.5479 0.8379 0.4337; neighbours 1 P at 1.50 Å, 1 Fe at 1.90 Å
O ×2 at 0.6422 0.4232 0.4724; neighbours 1 P at 1.55 Å, 1 Fe at 1.84 Å
Volume 259.0 Å³ per formula unit, formation energy -1067 kcal/mol

### LiFeCPO7
Space group P1 (No. 1), 44 atoms in the conventional cell
Cell: a = 4.945 Å, b = 6.312 Å, c = 16.625 Å, α = 90.56 °, β = 94.05 °, γ = 92.35 °
Li ×1 at 0.1437 0.7458 0.0569; neighbours 4 O at 1.94–2.06 Å
Li ×1 at 0.8416 0.2507 0.4440; neighbours 4 O at 1.96–2.12 Å
Li ×1 at 0.7343 0.5835 0.6354; neighbours 4 O at 1.86–2.14 Å
Li ×1 at 0.8449 0.2397 0.9447; neighbours 4 O at 1.92–2.13 Å
Fe ×1 at 0.2063 0.2539 0.1670; neighbours 6 O at 1.82–2.13 Å
Fe ×1 at 0.7868 0.7544 0.3329; neighbours 6 O at 1.85–1.99 Å
Fe ×1 at 0.1987 0.2419 0.6686; neighbours 6 O at 1.84–2.10 Å
Fe ×1 at 0.7900 0.7375 0.8318; neighbours 6 O at 1.83–2.11 Å
P ×1 at 0.2628 0.7586 0.2107; neighbours 4 O at 1.52–1.54 Å
P ×1 at 0.7321 0.2494 0.2890; neighbours 4 O at 1.52–1.54 Å
P ×1 at 0.2549 0.7509 0.7093; neighbours 4 O at 1.51–1.55 Å
P ×1 at 0.7247 0.2350 0.7896; neighbours 4 O at 1.53 Å
C ×1 at 0.3595 0.2610 0.0311; neighbours 3 O at 1.22–1.32 Å
C ×1 at 0.6788 0.7368 0.4722; neighbours 3 O at 1.22–1.31 Å
C ×1 at 0.3508 0.2752 0.5333; neighbours 3 O at 1.22–1.33 Å
C ×1 at 0.6297 0.7279 0.9670; neighbours 3 O at 1.22–1.32 Å
O ×1 at 0.1022 0.2489 0.0407; neighbours 1 C at 1.29 Å, 1 Li at 1.97 Å, 1 Fe at 2.13 Å
O ×1 at 0.5170 0.7326 0.0299; neighbours 1 C at 1.22 Å, 1 Li at 1.94 Å
O ×1 at 0.5005 0.2785 0.1013; neighbours 1 C at 1.32 Å, 1 Fe at 1.88 Å
O ×1 at 0.2178 0.9409 0.1515; neighbours 1 P at 1.53 Å, 1 Li at 1.99 Å, 1 Fe at 1.99 Å
O ×1 at 0.1636 0.5638 0.1592; neighbours 1 P at 1.54 Å, 1 Fe at 1.98 Å, 1 Li at 2.06 Å
O ×1 at 0.8854 0.2186 0.2132; neighbours 1 P at 1.53 Å, 1 Fe at 1.82 Å
O ×1 at 0.5656 0.7435 0.2378; neighbours 1 P at 1.54 Å, 1 Fe at 1.86 Å
O ×1 at 0.4302 0.2637 0.2612; neighbours 1 P at 1.54 Å, 1 Fe at 1.85 Å
O ×1 at 0.1139 0.7882 0.2866; neighbours 1 P at 1.52 Å, 1 Fe at 1.85 Å
O ×1 at 0.8299 0.4427 0.3400; neighbours 1 P at 1.52 Å, 1 Fe at 1.99 Å, 1 Li at 2.12 Å
O ×1 at 0.7726 0.0667 0.3474; neighbours 1 P at 1.52 Å, 1 Li at 1.97 Å, 1 Fe at 1.99 Å
O ×1 at 0.5057 0.7298 0.4090; neighbours 1 C at 1.31 Å, 1 Fe at 1.95 Å
O ×1 at 0.4632 0.2744 0.4705; neighbours 1 C at 1.22 Å, 1 Li at 1.96 Å
O ×1 at 0.9231 0.7587 0.4474; neighbours 1 C at 1.31 Å, 1 Fe at 1.97 Å
O ×1 at 0.0961 0.2483 0.5441; neighbours 1 C at 1.29 Å, 1 Li at 2.02 Å, 1 Fe at 2.10 Å
O ×1 at 0.6201 0.7238 0.5419; neighbours 1 C at 1.22 Å, 1 Li at 1.86 Å
O ×1 at 0.4927 0.3023 0.6041; neighbours 1 C at 1.33 Å, 1 Fe at 1.89 Å, 1 Li at 2.14 Å
O ×1 at 0.2328 0.9394 0.6540; neighbours 1 P at 1.51 Å, 1 Fe at 1.94 Å
O ×1 at 0.1189 0.5555 0.6657; neighbours 1 P at 1.53 Å, 1 Li at 1.95 Å, 1 Fe at 2.04 Å
O ×1 at 0.8705 0.2003 0.7124; neighbours 1 P at 1.53 Å, 1 Fe at 1.84 Å
O ×1 at 0.5585 0.7100 0.7319; neighbours 1 P at 1.55 Å, 1 Fe at 1.95 Å, 1 Li at 2.05 Å
O ×1 at 0.4240 0.2628 0.7636; neighbours 1 P at 1.54 Å, 1 Fe at 1.87 Å
O ×1 at 0.1129 0.7926 0.7871; neighbours 1 P at 1.54 Å, 1 Fe at 1.83 Å
O ×1 at 0.8400 0.4285 0.8390; neighbours 1 P at 1.53 Å, 1 Fe at 1.98 Å, 1 Li at 2.13 Å
O ×1 at 0.7589 0.0489 0.8469; neighbours 1 P at 1.53 Å, 1 Fe at 1.99 Å, 1 Li at 2.03 Å
O ×1 at 0.4915 0.7045 0.8966; neighbours 1 C at 1.32 Å, 1 Fe at 1.89 Å
O ×1 at 0.4712 0.2566 0.9679; neighbours 1 C at 1.22 Å, 1 Li at 1.92 Å
O ×1 at 0.8873 0.7454 0.9576; neighbours 1 C at 1.29 Å, 1 Li at 2.01 Å, 1 Fe at 2.11 Å
Volume 129.3 Å³ per formula unit, formation energy -469 kcal/mol

### LiFeCPO7
Space group P1 (No. 1), 44 atoms in the conventional cell
Cell: a = 8.020 Å, b = 8.078 Å, c = 8.282 Å, α = 92.66 °, β = 93.06 °, γ = 103.57 °
Li ×1 at 0.5132 0.2892 0.8948; neighbours 4 O at 1.90–2.11 Å
Li ×1 at 0.8563 0.4077 0.7134; neighbours 5 O at 1.94–2.18 Å
Li ×1 at 0.4628 0.7144 0.1112; neighbours 4 O at 1.94–2.07 Å
Li ×1 at 0.9642 0.1970 0.1131; neighbours 4 O at 1.93–2.09 Å
Fe ×1 at 0.2757 0.5328 0.6654; neighbours 6 O at 1.82–2.20 Å
Fe ×1 at 0.7779 0.0192 0.6680; neighbours 6 O at 1.83–2.14 Å
Fe ×1 at 0.2334 0.9787 0.3351; neighbours 6 O at 1.84–2.02 Å
Fe ×1 at 0.7339 0.4807 0.3327; neighbours 6 O at 1.84–2.11 Å
P ×1 at 0.4902 0.2491 0.5825; neighbours 4 O at 1.53 Å
P ×1 at 0.0047 0.7466 0.5783; neighbours 4 O at 1.52–1.55 Å
P ×1 at 0.0077 0.2634 0.4222; neighbours 4 O at 1.52–1.54 Å
P ×1 at 0.5181 0.7599 0.4215; neighbours 4 O at 1.52–1.54 Å
C ×1 at 0.1984 0.4576 0.9426; neighbours 3 O at 1.22–1.33 Å
C ×1 at 0.7000 0.9568 0.9388; neighbours 3 O at 1.22–1.32 Å
C ×1 at 0.2995 0.0488 0.0634; neighbours 3 O at 1.22–1.32 Å
C ×1 at 0.7873 0.5165 0.0450; neighbours 3 O at 1.22–1.32 Å
O ×1 at 0.3366 0.5722 0.9286; neighbours 1 C at 1.28 Å, 1 Li at 1.94 Å, 1 Fe at 2.20 Å
O ×1 at 0.8286 0.0817 0.9121; neighbours 1 C at 1.30 Å, 1 Li at 2.00 Å, 1 Fe at 2.06 Å
O ×1 at 0.3393 0.0920 0.9293; neighbours 1 C at 1.22 Å, 1 Li at 1.90 Å
O ×1 at 0.1154 0.4054 0.7985; neighbours 1 C at 1.33 Å, 1 Fe at 1.89 Å, 1 Li at 2.16 Å
O ×1 at 0.8313 0.5410 0.9073; neighbours 1 C at 1.22 Å, 1 Li at 1.94 Å
O ×1 at 0.6260 0.8817 0.7998; neighbours 1 C at 1.32 Å, 1 Fe at 1.88 Å
O ×1 at 0.4129 0.3644 0.6945; neighbours 1 P at 1.54 Å, 1 Fe at 1.96 Å, 1 Li at 1.99 Å
O ×1 at 0.6326 0.2090 0.6949; neighbours 1 P at 1.54 Å, 2 Li at 2.10 Å, 1 Fe at 2.14 Å
O ×1 at 0.1534 0.7049 0.6805; neighbours 1 P at 1.54 Å, 1 Fe at 1.88 Å
O ×1 at 0.9368 0.8750 0.6788; neighbours 1 P at 1.52 Å, 1 Fe at 1.92 Å
O ×1 at 0.3536 0.0877 0.5248; neighbours 1 P at 1.53 Å, 1 Fe at 1.87 Å
O ×1 at 0.9272 0.1992 0.5795; neighbours 1 P at 1.54 Å, 1 Fe at 1.86 Å, 1 Li at 2.18 Å
O ×1 at 0.4551 0.6669 0.5712; neighbours 1 P at 1.53 Å, 1 Fe at 1.82 Å
O ×1 at 0.8636 0.5796 0.5369; neighbours 1 P at 1.55 Å, 1 Fe at 1.97 Å, 1 Li at 2.06 Å
O ×1 at 0.1552 0.4175 0.4734; neighbours 1 P at 1.53 Å, 1 Fe at 1.90 Å
O ×1 at 0.5629 0.3398 0.4349; neighbours 1 P at 1.53 Å, 1 Fe at 1.84 Å
O ×1 at 0.0635 0.8151 0.4169; neighbours 1 P at 1.53 Å, 1 Fe at 1.84 Å
O ×1 at 0.6550 0.9229 0.4807; neighbours 1 P at 1.54 Å, 1 Fe at 1.83 Å
O ×1 at 0.0669 0.1302 0.3202; neighbours 1 P at 1.52 Å, 1 Li at 2.01 Å, 1 Fe at 2.01 Å
O ×1 at 0.3787 0.8059 0.3143; neighbours 1 P at 1.52 Å, 1 Li at 2.02 Å, 1 Fe at 2.02 Å
O ×1 at 0.8719 0.3127 0.3086; neighbours 1 P at 1.54 Å, 1 Fe at 1.95 Å, 1 Li at 2.09 Å
O ×1 at 0.5981 0.6490 0.3089; neighbours 1 P at 1.53 Å, 1 Fe at 1.94 Å, 1 Li at 2.07 Å
O ×1 at 0.3816 0.1233 0.1990; neighbours 1 C at 1.32 Å, 1 Fe at 1.91 Å
O ×1 at 0.1411 0.3915 0.0642; neighbours 1 C at 1.22 Å, 1 Li at 1.93 Å
O ×1 at 0.8751 0.6029 0.1734; neighbours 1 C at 1.32 Å, 1 Fe at 1.94 Å
O ×1 at 0.6484 0.9102 0.0686; neighbours 1 C at 1.22 Å, 1 Li at 1.96 Å
O ×1 at 0.6546 0.4069 0.0873; neighbours 1 C at 1.29 Å, 1 Li at 1.97 Å, 1 Fe at 2.11 Å
O ×1 at 0.1727 0.9262 0.1005; neighbours 1 C at 1.30 Å, 1 Fe at 1.98 Å
Volume 130.0 Å³ per formula unit, formation energy -469 kcal/mol

### LiFeCPO7
Space group P1 (No. 1), 22 atoms in the conventional cell
Cell: a = 4.923 Å, b = 6.299 Å, c = 8.442 Å, α = 95.55 °, β = 94.54 °, γ = 93.96 °
Li ×1 at 0.6335 0.1876 0.2936; neighbours 4 O at 1.89–2.07 Å
Li ×1 at 0.2561 0.6381 0.7983; neighbours 4 O at 1.88–2.17 Å
Fe ×1 at 0.0878 0.8488 0.3750; neighbours 6 O at 1.84–2.09 Å
Fe ×1 at 0.7065 0.3680 0.6899; neighbours 6 O at 1.91–2.05 Å
P ×1 at 0.1675 0.3718 0.4587; neighbours 4 O at 1.51–1.56 Å
P ×1 at 0.6179 0.8609 0.6066; neighbours 4 O at 1.51–1.56 Å
C ×1 at 0.6388 0.3652 0.9752; neighbours 3 O at 1.21–1.31 Å
C ×1 at 0.1897 0.8673 0.1047; neighbours 3 O at 1.21–1.31 Å
O ×1 at 0.9486 0.8217 0.1547; neighbours 1 C at 1.31 Å, 1 Fe at 1.92 Å
O ×1 at 0.3634 0.9238 0.2303; neighbours 1 C at 1.31 Å, 1 Fe at 1.96 Å, 1 Li at 2.06 Å
O ×1 at 0.6067 0.3427 0.1134; neighbours 1 C at 1.21 Å, 1 Li at 1.89 Å
O ×1 at 0.0007 0.1696 0.3835; neighbours 1 P at 1.52 Å, 1 Li at 1.92 Å, 1 Fe at 2.09 Å
O ×1 at 0.1576 0.5447 0.3469; neighbours 1 P at 1.51 Å, 1 Fe at 1.96 Å
O ×1 at 0.4692 0.3206 0.4957; neighbours 1 P at 1.56 Å, 1 Fe at 1.92 Å, 1 Li at 2.07 Å
O ×1 at 0.7506 0.7929 0.4532; neighbours 1 P at 1.53 Å, 1 Fe at 1.86 Å
O ×1 at 0.0539 0.4493 0.6196; neighbours 1 P at 1.56 Å, 1 Fe at 1.91 Å, 1 Li at 1.98 Å
O ×1 at 0.3127 0.8969 0.5613; neighbours 1 P at 1.56 Å, 1 Fe at 1.84 Å
O ×1 at 0.7580 0.0666 0.6918; neighbours 1 P at 1.51 Å, 1 Fe at 1.93 Å
O ×1 at 0.6171 0.6812 0.7156; neighbours 1 P at 1.53 Å, 1 Li at 1.97 Å, 1 Fe at 2.05 Å
O ×1 at 0.2432 0.8547 0.9667; neighbours 1 C at 1.21 Å, 1 Li at 1.88 Å
O ×1 at 0.4440 0.3509 0.8585; neighbours 1 C at 1.31 Å, 1 Fe at 2.00 Å, 1 Li at 2.17 Å
O ×1 at 0.8705 0.4051 0.9150; neighbours 1 C at 1.30 Å, 1 Fe at 1.99 Å
Volume 129.5 Å³ per formula unit, formation energy -472 kcal/mol